## Polymorphs of SrMgVO3 (computed, from a machine-learned potential, ±4 kJ/mol)

1) R3m, 80.7 Å³ per formula unit, energy above the lowest 262.1 kJ/mol; a = 5.680 Å, c = 8.659 Å
   Sr (0.333, 0.667, 0.055): 9 O at 2.39–3.07 Å
   Mg (0.333, 0.667, 0.412): 3 O at 1.89 Å
   V (0.333, 0.667, 0.702): 6 O at 2.12–2.26 Å
   O (0.166, 0.834, 0.856): 1 Mg at 1.89 Å, 2 V at 2.12–2.26 Å, 3 Sr at 2.39–3.07 Å
2) Imm2, 73.0 Å³ per formula unit, energy above the lowest 0.0 kJ/mol; a = 3.235 Å, b = 4.186 Å, c = 10.788 Å
   Sr (0.000, 0.000, 0.667): 8 O at 2.58–2.68 Å
   Mg (0.500, 0.500, 0.856): 5 O at 2.00–2.09 Å
   V (0.500, 0.500, 0.485): 5 O at 2.00–2.15 Å
   O (0.500, 0.000, 0.854): 2 Mg at 2.09 Å, 2 V at 2.15 Å, 2 Sr at 2.58 Å
   O (0.500, 0.000, 0.469): 2 Mg at 2.03 Å, 2 V at 2.10 Å, 2 Sr at 2.68 Å
   O (0.500, 0.500, 0.670): 1 V at 2.00 Å, 1 Mg at 2.00 Å, 4 Sr at 2.65 Å


## Polymorphs of SrMg14VO16 (±5 kcal/mol)

a) P4/mmm, 314.7 Å³ per formula unit, energy above the lowest 0.0 kcal/mol; a = 8.534 Å, c = 4.322 Å
   Sr: 6 O at 2.16–2.32 Å
   Mg: 6 O at 1.95–2.22 Å
   V: 6 O at 2.13–2.16 Å
   O: 4 to 6 Mg at 1.95–2.22 Å, 0 to 2 V at 2.13–2.16 Å, 0 to 2 Sr at 2.16–2.32 Å
b) Pmmm, 315.3 Å³ per formula unit, energy above the lowest 3.5 kcal/mol; a = 4.318 Å, b = 8.509 Å, c = 8.581 Å
   Sr: 6 O at 2.16–2.31 Å
   Mg: 6 O at 1.94–2.21 Å
   V: 6 O at 2.01–2.18 Å
   O: 4 to 6 Mg at 1.94–2.21 Å, 0 to 2 V at 2.01–2.18 Å, 0 to 2 Sr at 2.16–2.31 Å


## Crystal structure (±1.2 kcal/mol per atom)

### Sr2VN2
Space group Cmce (No. 64), 40 atoms in the conventional cell
Cell: a = 5.281 Å, b = 11.473 Å, c = 12.658 Å
Sr ×8 at 0.0000 0.9530 0.3554; neighbours 5 N at 2.58–3.04 Å
Sr ×8 at 0.0000 0.6462 0.4383; neighbours 5 N at 2.63–2.82 Å
V ×8 at 0.0000 0.7660 0.1765; neighbours 2 N at 1.78 Å
N ×8 at 0.0000 0.9156 0.1382; neighbours 1 V at 1.78 Å, 5 Sr at 2.63–2.82 Å
N ×8 at 0.0000 0.6630 0.0716; neighbours 1 V at 1.78 Å, 5 Sr at 2.58–3.04 Å
Volume 95.9 Å³ per formula unit, formation energy -93 kcal/mol


## Polymorphs of SrMg6VO8 (±10 kJ/mol)

a) P4/mmm, 168.5 Å³ per formula unit, relative energy 0.0 kJ/mol; a = 4.417 Å, c = 8.636 Å
   Sr: 6 O at 2.21–2.36 Å
   Mg: 6 O at 1.96–2.26 Å
   V: 6 O at 2.21 Å
   O: 2 to 6 Mg at 1.96–2.26 Å, 0 to 2 V at 2.21 Å, 0 to 2 Sr at 2.21–2.36 Å
b) P4/mmm, 169.5 Å³ per formula unit, relative energy 38.8 kJ/mol; a = 4.408 Å, c = 8.722 Å
   Sr: 6 O at 2.20–2.33 Å
   Mg: 6 O at 2.10–2.26 Å
   V: 6 O at 2.03–2.20 Å
   O: 0 to 2 V at 2.03–2.20 Å, 4 to 6 Mg at 2.10–2.26 Å, 0 to 2 Sr at 2.20–2.33 Å


## Polymorphs of LiSr2V2Si4O14 (±4 kcal/mol)

1) P1, 276.0 Å³ per formula unit, relative energy 13.9 kcal/mol
   Sr: 11 O at 2.54–2.98 Å
   Li: 5 O at 1.78–2.35 Å
   V: 5 O at 1.60–2.11 Å
   Si: 4 O at 1.59–1.67 Å
   O: 0 to 2 Si at 1.59–1.67 Å, 0 to 1 Li at 1.78–2.35 Å, 0 to 2 Sr at 2.54–2.98 Å, 0 to 1 V at 1.60–2.11 Å
2) P1, 275.3 Å³ per formula unit, relative energy 0.0 kcal/mol
   Sr: 11 O at 2.57–3.36 Å
   Li: 5 O at 1.80–2.39 Å
   V: 5 O at 1.62–2.09 Å
   Si: 4 O at 1.59–1.65 Å
   O: 0 to 2 Si at 1.59–1.65 Å, 0 to 2 Sr at 2.57–3.36 Å, 0 to 1 Li at 1.80–2.39 Å, 0 to 1 V at 1.62–2.09 Å
3) P1, 276.7 Å³ per formula unit, relative energy 26.7 kcal/mol
   Sr: 10 to 11 O at 2.38–3.20 Å
   Li: 4 O at 1.81–2.20 Å
   V: 4 to 5 O at 1.61–2.07 Å
   Si: 4 O at 1.58–1.70 Å
   O: 0 to 2 Si at 1.58–1.70 Å, 0 to 1 Li at 1.81–2.20 Å, 0 to 2 Sr at 2.38–3.20 Å, 0 to 1 V at 1.61–2.07 Å
4) C2, 291.3 Å³ per formula unit, relative energy 42.1 kcal/mol
   Sr: 7 to 11 O at 2.22–3.30 Å
   Li: 4 O at 1.91–1.93 Å
   V: 5 O at 1.59–2.06 Å
   Si: 4 O at 1.59–1.67 Å
   O: 0 to 2 Si at 1.59–1.67 Å, 0 to 2 Sr at 2.22–3.30 Å, 0 to 1 Li at 1.91–1.93 Å, 0 to 1 V at 1.59–2.06 Å


## Crystal structures (±3 kJ/mol per atom)

Sr5V3O13
Space group P6_3/m (No. 176), 42 atoms in the conventional cell
Cell: a = 10.021 Å, c = 7.406 Å
Sr ×4 at 0.6667 0.3333 0.4991
Sr ×6 at 0.2464 0.2568 0.7500
V ×6 at 0.3989 0.0329 0.7500
O ×6 at 0.3192 0.8359 0.7500
O ×12 at 0.3428 0.0948 0.5666
O ×6 at 0.5970 0.1294 0.7500
O ×2 at 0.0000 0.0000 0.7500
Volume 322.1 Å³ per formula unit, formation energy -6048 kJ/mol
Same arrangement of atoms: Nd5Ge3O13, Nd5Si3O13, Sr5As3O13, Sr5P3O13

Sr2V3O9
Space group P2_1/c (No. 14), 56 atoms in the conventional cell
Cell: a = 6.936 Å, b = 16.173 Å, c = 7.268 Å, β = 116.10 °
Sr ×4 at 0.7503 0.0483 0.0027
Sr ×4 at 0.7517 0.6269 0.0009
V ×4 at 0.7507 0.2445 0.7842
V ×4 at 0.7488 0.8401 0.9991
V ×4 at 0.7508 0.4213 0.0009
O ×4 at 0.9466 0.0184 0.6637
O ×4 at 0.9467 0.7235 0.6697
O ×4 at 0.8596 0.9035 0.8861
O ×4 at 0.8466 0.3602 0.8578
O ×4 at 0.6501 0.1381 0.6422
O ×4 at 0.6354 0.5982 0.6126
O ×4 at 0.7578 0.2124 0.0012
O ×4 at 0.5569 0.7743 0.8292
O ×4 at 0.5584 0.4823 0.8369
Volume 183.1 Å³ per formula unit, formation energy -3875 kJ/mol


## Crystal structure

SrCo2V2O8
Space group I4_1cd (No. 110), 104 atoms in the conventional cell
Cell: a = 12.197 Å, c = 8.411 Å
Sr ×8 at 0.0000 0.0000 0.0065
V ×16 at 0.7386 0.9203 0.0917
Co ×16 at 0.1702 0.1672 0.7214
O ×16 at 0.3556 0.0031 0.5002
O ×16 at 0.1598 0.8332 0.9778
O ×16 at 0.8438 0.3189 0.7118
O ×16 at 0.1730 0.0007 0.6914
Volume 156.4 Å³ per formula unit, formation energy -2900 kJ/mol
Same arrangement of atoms: SrNi2V2O8


## Sr2QVO6, Q = Al, Ga and In, space group Fm-3m (No. 225) (±0.03 eV/atom)

Sr2AlVO6: a 7.560 Å; volume per formula unit 108.0 Å³; Q–O distance 1.90 Å; formation energy from the elements −3.131 eV/atom. Sr2GaVO6: a 7.661 Å; volume per formula unit 112.4 Å³; Q–O distance 1.96 Å; formation energy from the elements −2.817 eV/atom. Sr2InVO6: a 7.921 Å; volume per formula unit 124.3 Å³; Q–O distance 2.10 Å; formation energy from the elements −2.679 eV/atom.